# Relaxed crystal structures (computed, machine-learned potential, ±0.05 eV per atom)

### FeGe2
Space group I4/mcm (No. 140), 12 atoms in the conventional cell
Cell: a = 5.887 Å, c = 4.909 Å
Fe ×4 at 0.0000 0.0000 0.7500; neighbours 2 Fe at 2.45 Å, 8 Ge at 2.54 Å
Ge ×8 at 0.1549 0.6549 0.5000; neighbours 4 Fe at 2.54 Å, 1 Ge at 2.58 Å
Volume 42.5 Å³ per formula unit, formation energy -0.05 eV per formula unit
Same arrangement of atoms: MnGe2

### FeGe2
Space group Cmce (No. 64), 48 atoms in the conventional cell
Cell: a = 10.500 Å, b = 8.068 Å, c = 8.198 Å
Fe ×8 at 0.5000 0.6964 0.6879; neighbours 8 Ge at 2.41–2.58 Å, 2 Fe at 3.18 Å
Fe ×8 at 0.2823 0.5000 0.5000; neighbours 8 Ge at 2.42–2.52 Å, 2 Fe at 3.18 Å
Ge ×16 at 0.6276 0.2275 0.5442; neighbours 4 Fe at 2.41–2.58 Å, 5 Ge at 2.63–2.72 Å
Ge ×16 at 0.8735 0.5400 0.2687; neighbours 4 Fe at 2.42–2.53 Å, 5 Ge at 2.61–2.72 Å
Volume 43.4 Å³ per formula unit, formation energy 0.12 eV per formula unit

### FeGe3
Space group P2_1/m (No. 11), 8 atoms in the conventional cell
Cell: a = 4.694 Å, b = 4.072 Å, c = 6.635 Å, β = 92.73 °
Fe ×2 at 0.6440 0.2500 0.6082; neighbours 8 Ge at 2.33–2.57 Å, 2 Fe at 2.80 Å
Ge ×2 at 0.1476 0.2500 0.5710; neighbours 4 Fe at 2.33–2.57 Å, 3 Ge at 2.61–2.86 Å
Ge ×2 at 0.1519 0.7500 0.0465; neighbours 1 Fe at 2.44 Å, 5 Ge at 2.51–2.86 Å
Ge ×2 at 0.5027 0.2500 0.2316; neighbours 3 Fe at 2.41–2.55 Å, 4 Ge at 2.51–2.86 Å
Volume 63.3 Å³ per formula unit, formation energy 0.18 eV per formula unit

### Fe2Ge
Space group P-3m1 (No. 164), 3 atoms in the conventional cell
Cell: a = 4.035 Å, c = 2.648 Å
Fe ×2 at 0.6667 0.3333 0.8404; neighbours 8 Fe at 2.48–2.95 Å, 6 Ge at 2.50–2.91 Å
Ge ×1 at 0.0000 0.0000 0.5000; neighbours 12 Fe at 2.50–2.91 Å, 2 Ge at 2.65 Å
Volume 37.3 Å³ per formula unit, formation energy 0.08 eV per formula unit
Same arrangement of atoms: Fe2Al, Cu2Ga

### Fe3Ge
Space group Fm-3m (No. 225), 16 atoms in the conventional cell
Cell: a = 5.727 Å
Fe ×4 at 0.5000 0.0000 0.5000; neighbours 8 Fe at 2.48 Å, 6 Ge at 2.86 Å
Fe ×8 at 0.7500 0.2500 0.2500; neighbours 4 Ge at 2.48 Å, 10 Fe at 2.48–2.86 Å
Ge ×4 at 0.0000 0.0000 0.5000; neighbours 14 Fe at 2.48–2.86 Å
Volume 47.0 Å³ per formula unit, formation energy -0.30 eV per formula unit
Same arrangement of atoms: NaDy3, Cs3Bi, Pu3Sc, Yb3Mn

### Fe3Ge
Space group P6_3/mmc (No. 194), 8 atoms in the conventional cell
Cell: a = 5.131 Å, c = 4.217 Å
Fe ×6 at 0.8373 0.6747 0.2500; neighbours 8 Fe at 2.50–2.63 Å, 4 Ge at 2.57–2.60 Å
Ge ×2 at 0.3333 0.6667 0.2500; neighbours 12 Fe at 2.57–2.60 Å
Volume 48.1 Å³ per formula unit, formation energy -0.28 eV per formula unit
Same arrangement of atoms: LiMg3, Co3Si, MgY3, Mg3Zn

### PbFeH4Ge3O10
Space group P2_1/m (No. 11), 38 atoms in the conventional cell
Cell: a = 5.387 Å, b = 13.535 Å, c = 5.863 Å, β = 112.12 °
Fe ×2 at 0.5000 0.0000 0.0000; neighbours 6 O at 2.04–2.19 Å
Ge ×2 at 0.0000 0.0000 0.5000; neighbours 6 O at 1.86–1.91 Å
Ge ×4 at 0.4967 0.8708 0.5346; neighbours 4 O at 1.74–1.76 Å
H ×4 at 0.9579 0.9399 0.8703; neighbours 1 O at 0.98 Å
H ×4 at 0.8456 0.1905 0.1462; neighbours 1 O at 0.98 Å
Pb ×2 at 0.1793 0.2500 0.8535; neighbours 6 O at 2.46–2.71 Å
O ×2 at 0.4285 0.2500 0.5288; neighbours 2 Ge at 1.76 Å, 1 Pb at 2.71 Å
O ×4 at 0.1515 0.8889 0.3996; neighbours 2 Ge at 1.74–1.91 Å, 1 Pb at 2.63 Å
O ×4 at 0.6384 0.6136 0.8520; neighbours 1 Ge at 1.74 Å, 1 Fe at 2.04 Å, 1 Pb at 2.46 Å
O ×4 at 0.6584 0.9389 0.3742; neighbours 2 Ge at 1.76–1.90 Å, 1 Fe at 2.19 Å
O ×4 at 0.1052 0.9439 0.8123; neighbours 1 H at 0.98 Å, 1 Ge at 1.86 Å, 1 Fe at 2.13 Å
O ×2 at 0.8179 0.2500 0.0452; neighbours 2 H at 0.98 Å, 1 Pb at 2.59 Å
Volume 198.0 Å³ per formula unit, formation energy -30.43 eV per formula unit

### HfFeGe
Space group P-62m (No. 189), 9 atoms in the conventional cell
Cell: a = 6.592 Å, c = 3.659 Å
Hf ×3 at 0.5867 0.0000 0.5000; neighbours 5 Ge at 2.70–2.72 Å, 6 Fe at 2.90–3.00 Å, 6 Hf at 3.44–3.66 Å
Fe ×3 at 0.2444 0.0000 0.0000; neighbours 4 Ge at 2.44–2.54 Å, 2 Fe at 2.79 Å, 6 Hf at 2.90–3.00 Å
Ge ×1 at 0.0000 0.0000 0.5000; neighbours 6 Fe at 2.44 Å, 3 Hf at 2.72 Å
Ge ×2 at 0.3333 0.6667 0.0000; neighbours 3 Fe at 2.54 Å, 6 Hf at 2.70 Å
Volume 45.9 Å³ per formula unit, formation energy -1.93 eV per formula unit
Same arrangement of atoms: PrPtIn, YbAgSi, ZrOsGe, SmRhSn